Crystal structures (computed, from a machine-learned potential, ±5 kJ/mol per atom)

### Pd2Hg5
Space group P4/mbm (No. 127), 14 atoms in the conventional cell
Cell: a = 9.563 Å, c = 2.928 Å
Hg ×8 at 0.2043 0.9378 0.0000
Hg ×2 at 0.5000 0.0000 0.0000
Pd ×4 at 0.8191 0.3191 0.5000
Volume 133.9 Å³ per formula unit, formation energy -147 kJ/mol

### PdHg
Space group P4/mmm (No. 123), 2 atoms in the conventional cell
Cell: a = 3.029 Å, c = 3.646 Å
Hg ×1 at 0.5000 0.5000 0.0000
Pd ×1 at 0.0000 0.0000 0.5000
Volume 33.5 Å³ per formula unit, formation energy -71 kJ/mol

### PdHg3
Space group P6_3/mmc (No. 194), 8 atoms in the conventional cell
Cell: a = 5.940 Å, c = 4.843 Å
Hg ×6 at 0.1701 0.3403 0.2500
Pd ×2 at 0.3333 0.6667 0.7500
Volume 74.0 Å³ per formula unit, formation energy -52 kJ/mol

### Pd3Hg
Space group Pm-3m (No. 221), 4 atoms in the conventional cell
Cell: a = 3.961 Å
Hg ×1 at 0.5000 0.5000 0.5000
Pd ×3 at 0.5000 0.0000 0.0000
Volume 62.2 Å³ per formula unit, formation energy -84 kJ/mol

---

Pd3Hg
Space group I4/mmm (No. 139), 8 atoms in the conventional cell
Cell: a = 3.981 Å, c = 7.851 Å
Hg ×2 at 0.5000 0.5000 0.5000
Pd ×4 at 0.0000 0.5000 0.2500
Pd ×2 at 0.5000 0.5000 0.0000
Volume 62.2 Å³ per formula unit, formation energy −93 kJ/mol

PrPdHg
Space group P-62m (No. 189), 9 atoms in the conventional cell
Cell: a = 7.704 Å, c = 3.881 Å
Pr ×3 at 0.3988 0.3988 0.0000
Hg ×3 at 0.7370 0.7370 0.5000
Pd ×2 at 0.6667 0.3333 0.5000
Pd ×1 at 0.0000 0.0000 0.0000
Volume 66.5 Å³ per formula unit, formation energy −240 kJ/mol

Sc2PdHg
Space group Pmm2 (No. 25), 4 atoms in the conventional cell
Cell: a = 3.402 Å, b = 4.751 Å, c = 4.751 Å
Sc ×1 at 0.0000 0.5000 0.6243
Sc ×1 at 0.0000 0.0000 0.1261
Hg ×1 at 0.5000 0.0000 0.6268
Pd ×1 at 0.5000 0.5000 0.1227
Volume 76.8 Å³ per formula unit, formation energy −275 kJ/mol